## Mn3FeAs4 polymorphs (computed, from a machine-learned potential, ±1.2 kcal/mol)

A) Pm, 113.6 Å³ per formula unit, energy above the lowest 0.0 kcal/mol; a = 5.489 Å, b = 3.437 Å, c = 6.019 Å, β = 90.1 °
   Mn (0.007, 0.500, 0.808): 6 As at 2.35–2.52 Å, 2 Fe at 2.81–2.85 Å, 4 Mn at 2.88–3.44 Å
   Mn (0.497, 0.000, 0.304): 6 As at 2.38–2.57 Å, 4 Mn at 2.82–3.44 Å, 2 Fe at 2.91 Å
   Mn (0.998, 0.000, 0.192): 6 As at 2.39–2.62 Å, 6 Mn at 2.82–3.44 Å
   Fe (0.504, 0.500, 0.694): 6 As at 2.35–2.52 Å, 4 Mn at 2.81–2.91 Å, 2 Fe at 3.44 Å
   As (0.695, 0.500, 0.075): 5 Mn at 2.35–2.49 Å, 1 Fe at 2.52 Å
   As (0.194, 0.500, 0.425): 1 Fe at 2.35 Å, 5 Mn at 2.47–2.52 Å
   As (0.307, 0.000, 0.914): 4 Mn at 2.39–2.57 Å, 2 Fe at 2.42 Å
   As (0.798, 0.000, 0.588): 4 Mn at 2.38–2.62 Å, 2 Fe at 2.44 Å

B) P2/m, 127.3 Å³ per formula unit, energy above the lowest 3.1 kcal/mol; a = 5.435 Å, b = 3.691 Å, c = 6.345 Å, β = 90.1 °
   Mn (0.000, 0.000, 0.000): 6 As at 2.52–2.55 Å, 2 Fe at 2.72 Å, 6 Mn at 3.67–3.69 Å
   Mn (0.500, 0.500, 0.500): 6 As at 2.51 Å, 4 Mn at 2.72–3.69 Å
   Mn (0.000, 0.500, 0.500): 6 As at 2.55–2.59 Å, 8 Mn at 2.72–3.69 Å
   Fe (0.500, 0.000, 0.000): 6 As at 2.47–2.48 Å, 2 Mn at 2.72 Å
   As (0.744, 0.000, 0.669): 1 Fe at 2.48 Å, 5 Mn at 2.51–2.55 Å
   As (0.264, 0.500, 0.839): 2 Fe at 2.47 Å, 4 Mn at 2.51–2.59 Å